## Relaxed crystal structures (computed, machine-learned potential, ±1.5 kcal/mol per atom)

K3PuH6O8
Space group P2_1/c (No. 14), 36 atoms in the conventional cell
Cell: a = 7.451 Å, b = 8.261 Å, c = 7.847 Å, β = 116.92 °
K ×4 at 0.0847 0.1907 0.0460
K ×2 at 0.5000 0.5000 0.5000
Pu ×2 at 0.5000 0.0000 0.5000
H ×4 at 0.0701 0.9750 0.3607
H ×4 at 0.1460 0.5297 0.1754
H ×4 at 0.6724 0.1984 0.8221
O ×4 at 0.0637 0.9980 0.7400
O ×4 at 0.3641 0.1953 0.4307
O ×4 at 0.6988 0.4218 0.9215
O ×4 at 0.3014 0.9131 0.1995
Volume 215.3 Å³ per formula unit, formation energy −714 kcal/mol

---

MoWTe3Se
Space group P3m1 (No. 156), 12 atoms in the conventional cell
Cell: a = 3.447 Å, c = 37.352 Å
Te ×1 at 0.6667 0.3333 0.3328
Te ×1 at 0.0000 0.0000 0.0455
Te ×1 at 0.0000 0.0000 0.4237
Te ×1 at 0.0000 0.0000 0.1434
Te ×1 at 0.0000 0.0000 0.5216
Te ×1 at 0.6667 0.3333 0.2346
Mo ×1 at 0.6667 0.3333 0.0944
Mo ×1 at 0.6667 0.3333 0.4726
W ×1 at 0.0000 0.0000 0.2837
W ×1 at 0.0000 0.0000 0.6522
Se ×1 at 0.6667 0.3333 0.6954
Se ×1 at 0.6667 0.3333 0.6089
Volume 192.1 Å³ per formula unit, formation energy −44 kcal/mol